## M4Sb3 in I-43d (No. 220): M = Ce, Sm, Tb, Dy and Er (computed, from a machine-learned potential, ±5 kJ/mol per atom)

| compound | a (Å) | M–Sb distance (Å) | formation energy from the elements (kJ/mol) |
| --- | --- | --- | --- |
| Ce4Sb3 | 9.483 | 3.16 | -853 |
| Sm4Sb3 | 9.315 | 3.12 | -879 |
| Tb4Sb3 | 9.125 | 3.06 | -834 |
| Dy4Sb3 | 9.088 | 3.05 | -823 |
| Er4Sb3 | 9.011 | 3.02 | -794 |

* * *

## A4Si2Se3O7 in I4_1/amd (No. 141): A = La, Ce, Pr, Nd, Sm and Gd (±3 kJ/mol per atom)

| compound | a (Å) | c (Å) | A–O distance (Å) | formation energy (kJ/mol) |
| --- | --- | --- | --- | --- |
| La4Si2Se3O7 | 12.227 | 14.656 | 2.43 | -4979 |
| Ce4Si2Se3O7 | 12.123 | 14.492 | 2.39 | -4947 |
| Pr4Si2Se3O7 | 12.063 | 14.394 | 2.37 | -4904 |
| Nd4Si2Se3O7 | 12.013 | 14.311 | 2.36 | -4902 |
| Sm4Si2Se3O7 | 11.931 | 14.167 | 2.33 | -4869 |
| Gd4Si2Se3O7 | 11.854 | 14.043 | 2.31 | -4875 |

* * *

## X4Si3S12 in R3c (No. 161): X = Ce, Pr, Nd, Sm and Gd

compound,a (Å),c (Å),X–S distance (Å),energy of formation (kJ/mol)
Ce4Si3S12,19.086,7.949,2.84,-3145
Pr4Si3S12,19.003,7.905,2.82,-3092
Nd4Si3S12,18.949,7.867,2.81,-3085
Sm4Si3S12,18.874,7.806,2.80,-3040
Gd4Si3S12,18.799,7.735,2.78,-3013

* * *

## J5CuBi3 in P6_3/mcm (No. 193): J = Ce, Pr, Nd and Tb (±1.2 kcal/mol per atom)

- Ce5CuBi3: a 9.612 Å, c 6.542 Å, volume per formula unit 261.7 Å³, J–Cu distance 3.00 Å, formation energy -185 kcal/mol
- Pr5CuBi3: a 9.525 Å, c 6.498 Å, volume per formula unit 255.3 Å³, J–Cu distance 2.97 Å, formation energy -188 kcal/mol
- Nd5CuBi3: a 9.461 Å, c 6.478 Å, volume per formula unit 251.1 Å³, J–Cu distance 2.95 Å, formation energy -188 kcal/mol
- Tb5CuBi3: a 9.212 Å, c 6.367 Å, volume per formula unit 234.0 Å³, J–Cu distance 2.87 Å, formation energy -172 kcal/mol

* * *

## E5Ge3 in P6_3/mcm (No. 193): E = Ti, Zr and Hf (±0.05 eV per atom)

compound,a (Å),c (Å),volume per formula unit (Å³),formation energy (eV per formula unit)
Ti5Ge3,7.534,5.207,128.0,−5.90
Zr5Ge3,8.028,5.587,155.9,−7.20
Hf5Ge3,7.929,5.520,150.3,−6.39

* * *

## M5Ge4 in Pnma (No. 62): M = Ce, Pr, Nd, Sm, Gd, Tb, Ho, Er, Tm and Lu (±5 kJ/mol per atom)

| compound | a (Å) | b (Å) | c (Å) | volume per formula unit (Å³) | M–Ge distance (Å) | formation energy from the elements (kJ/mol) |
| --- | --- | --- | --- | --- | --- | --- |
| Ce5Ge4 | 7.919 | 15.172 | 8.009 | 240.5 | 2.97 | −781 |
| Pr5Ge4 | 7.865 | 15.097 | 7.960 | 236.3 | 2.94 | −806 |
| Nd5Ge4 | 7.812 | 15.020 | 7.905 | 231.9 | 2.93 | −814 |
| Sm5Ge4 | 7.706 | 14.885 | 7.815 | 224.1 | 2.89 | −820 |
| Gd5Ge4 | 7.639 | 14.774 | 7.750 | 218.7 | 2.86 | −823 |
| Tb5Ge4 | 7.597 | 14.660 | 7.691 | 214.2 | 2.85 | −837 |
| Ho5Ge4 | 7.528 | 14.509 | 7.614 | 207.9 | 2.84 | −844 |
| Er5Ge4 | 7.502 | 14.446 | 7.577 | 205.3 | 2.83 | −841 |
| Tm5Ge4 | 7.478 | 14.402 | 7.545 | 203.1 | 2.82 | −828 |
| Lu5Ge4 | 7.453 | 14.267 | 7.474 | 198.7 | 2.83 | −802 |